## Crystal structures (computed, ±5 kJ/mol per atom)

### Li3Fe3Nb2O10
Space group P1 (No. 1), 18 atoms in the conventional cell
Cell: a = 5.158 Å, b = 5.251 Å, c = 7.916 Å, α = 100.11 °, β = 108.44 °, γ = 101.71 °
Li ×1 at 0.8744 0.3133 0.4101; neighbours 4 O at 1.92–2.38 Å
Li ×1 at 0.3340 0.3949 0.7538; neighbours 5 O at 1.95–2.43 Å
Li ×1 at 0.6680 0.6209 0.2266; neighbours 5 O at 1.99–2.21 Å
Nb ×1 at 0.7360 0.0484 0.6882; neighbours 6 O at 1.86–2.16 Å, 1 Fe at 2.83 Å
Nb ×1 at 0.2518 0.9182 0.3114; neighbours 6 O at 1.87–2.15 Å
Fe ×1 at 0.5056 0.0067 0.0032; neighbours 6 O at 1.99–2.10 Å
Fe ×1 at 0.9102 0.6540 0.8641; neighbours 5 O at 1.95–2.13 Å, 1 Nb at 2.83 Å
Fe ×1 at 0.1060 0.3202 0.1072; neighbours 6 O at 2.02–2.20 Å
O ×1 at 0.9326 0.3876 0.6673; neighbours 2 Li at 1.92–1.95 Å, 1 Nb at 1.92 Å, 1 Fe at 1.95 Å
O ×1 at 0.4772 0.2176 0.2288; neighbours 2 Fe at 1.99–2.08 Å, 2 Li at 1.99–2.15 Å, 1 Nb at 2.09 Å
O ×1 at 0.3452 0.1200 0.5528; neighbours 2 Nb at 1.87–2.11 Å, 1 Li at 1.98 Å
O ×1 at 0.6939 0.3041 0.9181; neighbours 3 Fe at 2.00–2.15 Å, 1 Li at 2.10 Å, 1 Nb at 2.16 Å
O ×1 at 0.9003 0.9812 0.1731; neighbours 1 Nb at 1.93 Å, 2 Fe at 2.10–2.12 Å, 2 Li at 2.21–2.38 Å
O ×1 at 0.1064 0.0421 0.8646; neighbours 1 Nb at 1.99 Å, 3 Fe at 2.07–2.20 Å, 1 Li at 2.43 Å
O ×1 at 0.3018 0.6931 0.0749; neighbours 3 Fe at 2.03–2.12 Å, 1 Li at 2.04 Å, 1 Nb at 2.15 Å
O ×1 at 0.6543 0.8551 0.4480; neighbours 2 Nb at 1.86–2.14 Å, 1 Li at 1.99 Å
O ×1 at 0.5518 0.7754 0.7935; neighbours 2 Fe at 1.99–2.02 Å, 1 Li at 2.00 Å, 1 Nb at 2.00 Å
O ×1 at 0.0594 0.5734 0.3125; neighbours 1 Nb at 1.88 Å, 2 Li at 1.92–2.00 Å, 1 Fe at 2.02 Å
Volume 192.4 Å³ per formula unit, formation energy -3895 kJ/mol

### MnSn3
Space group I4/mmm (No. 139), 8 atoms in the conventional cell
Cell: a = 4.425 Å, c = 9.706 Å
Mn ×2 at 0.0000 0.0000 0.0000; neighbours 12 Sn at 3.13–3.28 Å
Sn ×4 at 0.5000 0.0000 0.7500; neighbours 8 Sn at 3.13–3.28 Å, 4 Mn at 3.28 Å
Sn ×2 at 0.0000 0.0000 0.5000; neighbours 4 Mn at 3.13 Å, 8 Sn at 3.28 Å
Volume 95.0 Å³ per formula unit, formation energy 58 kJ/mol

### BaRe3Se4O7
Space group P-1 (No. 2), 30 atoms in the conventional cell
Cell: a = 8.484 Å, b = 8.661 Å, c = 8.894 Å, α = 94.02 °, β = 104.65 °, γ = 113.30 °
Ba ×2 at 0.0370 0.7456 0.1254; neighbours 9 O at 2.67–3.56 Å, 3 Se at 3.73–4.22 Å
Re ×2 at 0.3219 0.5001 0.3170; neighbours 1 O at 1.84 Å, 4 Se at 2.51–2.57 Å, 2 Re at 2.66–2.75 Å
Re ×2 at 0.3499 0.4875 0.6305; neighbours 1 O at 1.76 Å, 3 Se at 2.47–2.52 Å, 3 Re at 2.66–2.75 Å
Re ×2 at 0.6571 0.7843 0.5484; neighbours 1 O at 1.74 Å, 4 Se at 2.52–2.60 Å, 1 Re at 2.72 Å
Se ×2 at 0.3246 0.7297 0.5120; neighbours 3 Re at 2.47–2.60 Å, 1 Ba at 3.73 Å
Se ×2 at 0.0741 0.2837 0.4101; neighbours 3 Re at 2.52–2.57 Å
Se ×2 at 0.4756 0.2173 0.7436; neighbours 1 O at 1.69 Å, 2 Re at 2.55 Å
Se ×2 at 0.6207 0.7293 0.8153; neighbours 3 Re at 2.48–2.52 Å, 2 Ba at 3.84–4.22 Å
O ×2 at 0.1416 0.4885 0.1432; neighbours 1 Re at 1.84 Å, 2 Ba at 2.68–2.70 Å
O ×2 at 0.2524 0.3840 0.7698; neighbours 1 Re at 1.76 Å, 1 Ba at 2.70 Å
O ×2 at 0.8069 0.0003 0.5954; neighbours 1 Re at 1.74 Å, 1 Ba at 2.83 Å
O ×2 at 0.3966 0.8928 0.2322; neighbours 1 Se at 1.69 Å, 1 Ba at 2.67 Å
O ×2 at 0.9605 0.0142 0.0530; neighbours 1 O at 1.35 Å, 2 Ba at 2.70–2.73 Å
O ×2 at 0.2478 0.7294 0.8937; neighbours 1 O at 1.21 Å, 1 Ba at 3.08 Å
O ×2 at 0.3220 0.8770 0.8811; neighbours 1 O at 1.21 Å, 1 Ba at 3.56 Å
Volume 285.0 Å³ per formula unit, formation energy -1096 kJ/mol

### ErCu4Al8
Space group I4/mmm (No. 139), 26 atoms in the conventional cell
Cell: a = 8.739 Å, c = 5.109 Å
Er ×2 at 0.0000 0.0000 0.0000; neighbours 12 Al at 3.03–3.19 Å, 8 Cu at 3.34 Å
Al ×8 at 0.3469 0.0000 0.0000; neighbours 4 Cu at 2.67 Å, 5 Al at 2.68–2.80 Å, 1 Er at 3.03 Å
Al ×8 at 0.7820 0.0000 0.5000; neighbours 4 Cu at 2.55 Å, 6 Al at 2.69–2.80 Å, 2 Er at 3.19 Å
Cu ×8 at 0.7500 0.7500 0.2500; neighbours 8 Al at 2.55–2.67 Å, 2 Cu at 2.55 Å, 2 Er at 3.34 Å
Volume 195.1 Å³ per formula unit, formation energy -390 kJ/mol

### Eu2Br2F
Space group C2/m (No. 12), 10 atoms in the conventional cell
Cell: a = 16.013 Å, b = 3.947 Å, c = 4.233 Å, β = 104.87 °
Eu ×4 at 0.8920 0.0000 0.3876; neighbours 2 F at 2.59 Å, 5 Br at 3.09–3.31 Å
Br ×4 at 0.6780 0.0000 0.1799; neighbours 5 Eu at 3.09–3.31 Å
F ×2 at 0.5000 0.0000 0.5000; neighbours 4 Eu at 2.59 Å
Volume 129.3 Å³ per formula unit, formation energy -1213 kJ/mol

### LiH2As3O9
Space group P2_1/c (No. 14), 60 atoms in the conventional cell
Cell: a = 9.641 Å, b = 8.524 Å, c = 10.079 Å, β = 119.84 °
Li ×4 at 0.6229 0.8948 0.0061; neighbours 4 O at 1.95–2.05 Å
As ×4 at 0.9324 0.8191 0.7528; neighbours 4 O at 1.63–1.72 Å
As ×4 at 0.5951 0.2410 0.8587; neighbours 4 O at 1.63–1.71 Å
As ×4 at 0.9189 0.1216 0.9065; neighbours 6 O at 1.79–1.85 Å, 1 As at 2.71 Å
H ×4 at 0.7428 0.4226 0.0340; neighbours 1 O at 0.98 Å
H ×4 at 0.3336 0.2620 0.7096; neighbours 1 O at 0.99 Å
O ×4 at 0.7657 0.7223 0.6920; neighbours 1 As at 1.63 Å, 1 Li at 1.96 Å
O ×4 at 0.0202 0.8001 0.6436; neighbours 2 As at 1.70–1.79 Å
O ×4 at 0.0795 0.7730 0.9340; neighbours 2 As at 1.71–1.83 Å
O ×4 at 0.9073 0.0199 0.7393; neighbours 2 As at 1.72–1.85 Å
O ×4 at 0.5701 0.1174 0.9681; neighbours 1 As at 1.63 Å, 2 Li at 1.95–2.00 Å
O ×4 at 0.6516 0.4257 0.9302; neighbours 1 H at 0.98 Å, 1 As at 1.70 Å
O ×4 at 0.4240 0.2797 0.6905; neighbours 1 H at 0.99 Å, 1 As at 1.71 Å, 1 Li at 2.05 Å
O ×4 at 0.7124 0.1722 0.7885; neighbours 2 As at 1.71–1.79 Å
O ×4 at 0.8757 0.9382 0.9697; neighbours 2 As at 1.81 Å
Volume 179.6 Å³ per formula unit, formation energy -2141 kJ/mol

### ScSi2
Space group P6/mmm (No. 191), 3 atoms in the conventional cell
Cell: a = 4.001 Å, c = 3.599 Å
Sc ×1 at 0.0000 0.0000 0.0000; neighbours 12 Si at 2.93 Å, 8 Sc at 3.60–4.00 Å
Si ×2 at 0.3333 0.6667 0.5000; neighbours 3 Si at 2.31 Å, 6 Sc at 2.93 Å
Volume 49.9 Å³ per formula unit, formation energy -93 kJ/mol

### MgCe3
Space group I4/mmm (No. 139), 8 atoms in the conventional cell
Cell: a = 4.883 Å, c = 10.062 Å
Ce ×2 at 0.0000 0.0000 0.5000; neighbours 4 Mg at 3.45 Å, 12 Ce at 3.51–4.88 Å
Ce ×4 at 0.5000 0.0000 0.2500; neighbours 14 Ce at 3.45–5.03 Å, 4 Mg at 3.51 Å
Mg ×2 at 0.5000 0.5000 0.5000; neighbours 12 Ce at 3.45–3.51 Å
Volume 120.0 Å³ per formula unit, formation energy 0 kJ/mol


## Crystal structures (±0.7 kcal/mol per atom)

Li4CO4
Space group R3m (No. 160), 27 atoms in the conventional cell
Cell: a = 5.450 Å, c = 10.080 Å
Li ×9; neighbours 3 O at 1.78–1.83 Å
Li ×3; neighbours 6 O at 2.22–2.41 Å
C ×3; neighbours 4 O at 1.36–1.41 Å
O ×9; neighbours 1 C at 1.41 Å, 4 Li at 1.83–2.41 Å
O ×3; neighbours 1 C at 1.36 Å, 3 Li at 1.78 Å
Volume 86.4 Å³ per formula unit, formation energy -396 kcal/mol

KCu2VS4
Space group Ama2 (No. 40), 32 atoms in the conventional cell
Cell: a = 7.258 Å, b = 17.737 Å, c = 5.363 Å
K ×4; neighbours 9 S at 3.26–3.66 Å
V ×4; neighbours 4 S at 2.15–2.23 Å, 1 Cu at 2.68 Å
Cu ×4; neighbours 4 S at 2.28 Å
Cu ×4; neighbours 4 S at 2.29 Å, 1 V at 2.68 Å
S ×8; neighbours 1 V at 2.19 Å, 2 Cu at 2.28 Å, 2 K at 3.39–3.57 Å
S ×4; neighbours 1 V at 2.15 Å, 1 Cu at 2.29 Å, 4 K at 3.26–3.66 Å
S ×4; neighbours 1 V at 2.23 Å, 3 Cu at 2.29 Å, 1 K at 3.36 Å
Volume 172.6 Å³ per formula unit, formation energy -166 kcal/mol

LiV3O4F8
Space group P1 (No. 1), 16 atoms in the conventional cell
Cell: a = 4.878 Å, b = 6.331 Å, c = 7.645 Å, α = 98.12 °, β = 92.16 °, γ = 111.39 °
Li ×1; neighbours 5 F at 1.91–2.02 Å
V ×1; neighbours 2 O at 1.58–1.72 Å, 2 F at 1.73–1.76 Å
V ×1; neighbours 2 O at 1.61–2.51 Å, 4 F at 1.73–1.82 Å
V ×1; neighbours 3 O at 1.56–2.15 Å, 2 F at 1.74–1.78 Å
O ×1; neighbours 2 V at 1.72–1.86 Å
O ×1; neighbours 2 V at 1.58–2.51 Å
O ×1; neighbours 2 V at 1.61–2.15 Å
O ×1; neighbours 1 V at 1.56 Å
F ×1; neighbours 1 V at 1.73 Å
F ×1; neighbours 1 V at 1.76 Å, 1 Li at 1.97 Å
F ×1; neighbours 1 V at 1.74 Å
F ×1; neighbours 1 V at 1.80 Å, 1 Li at 2.02 Å
F ×1; neighbours 1 V at 1.73 Å
F ×1; neighbours 1 V at 1.81 Å, 1 Li at 1.96 Å
F ×1; neighbours 1 V at 1.82 Å, 1 Li at 1.91 Å
F ×1; neighbours 1 V at 1.78 Å, 1 Li at 2.00 Å
Volume 216.6 Å³ per formula unit, formation energy -975 kcal/mol